Crystal structure (computed, machine-learned potential, ±0.05 eV/atom)

### KC2
Space group I4/mmm (No. 139), 6 atoms in the conventional cell
Cell: a = 4.329 Å, c = 7.346 Å
K ×2; neighbours 10 C at 3.04–3.13 Å, 12 K at 4.33–4.78 Å
C ×4; neighbours 1 C at 1.26 Å, 5 K at 3.04–3.13 Å
Volume 68.8 Å³ per formula unit, formation energy 1.191 eV/atom